Mixtures of solids and their lowest-energy products at 0 K (computed, machine-learned potential)

2 TaBr5 + 5 Cd = 2 Ta + 5 CdBr2
Formation energies (eV): TaBr5 −6.012; Cd 0.000; Ta 0.000; CdBr2 −3.164.
ΔE = 2×(0.000) + 5×(−3.164) − 2×(−6.012) − 5×(0.000) ≈ −3.80 ± 0.3 eV

15 V2O5 + 30 Np = 30 NpO2 + V2O3 + 4 V7O3
Formation energies (eV): V2O5 −16.2711; Np 0.0000; NpO2 −11.0315; V2O3 −12.7937; V7O3 −13.4625.
ΔE = 30×(−11.0315) + 1×(−12.7937) + 4×(−13.4625) − 15×(−16.2711) − 30×(0.0000) ≈ −153.52 ± 0.8 eV

RuCl3 + YbCl3: no products of lower energy found

2 CsI + SnI4 = Cs2SnI6
Formation energies (eV): CsI −3.6087; SnI4 −2.1188; Cs2SnI6 −9.7018.
ΔE = 1×(−9.7018) − 2×(−3.6087) − 1×(−2.1188) ≈ −0.37 ± 0.07 eV

Cr2O3 + Bi: no products of lower energy found

ZnI2 + LiI: no products of lower energy found

PmN + In: no products of lower energy found

Be3N2 + Zr3N4: no products of lower energy found

Crystal structures of LiTa2Te4Br10O (±3 kcal/mol)

A) P1, 531.6 Å³ per formula unit, energy above the lowest 5.2 kcal/mol
   Li: 3 Br at 2.51–2.73 Å, 2 Te at 2.98–3.02 Å
   Ta: 1 O at 1.86–1.90 Å, 5 Br at 2.44–2.66 Å
   Te: 2 Te at 2.71–2.75 Å, 0 to 1 Li at 2.98–3.02 Å
   Br: 1 Ta at 2.44–2.66 Å, 0 to 1 Li at 2.51–2.73 Å
   O: 2 Ta at 1.86–1.90 Å
B) P1, 545.7 Å³ per formula unit, energy above the lowest 5.1 kcal/mol
   Li: 4 Br at 2.46–2.57 Å
   Ta: 1 O at 1.80–2.01 Å, 5 Br at 2.45–2.73 Å
   Te: 2 Te at 2.72–2.74 Å
   Br: 0 to 1 Li at 2.46–2.57 Å, 1 Ta at 2.45–2.73 Å
   O: 2 Ta at 1.80–2.01 Å
C) P1, 539.9 Å³ per formula unit, energy above the lowest 0.0 kcal/mol
   Li: 5 Br at 2.50–2.79 Å
   Ta: 1 O at 1.89–1.93 Å, 5 Br at 2.43–2.66 Å
   Te: 2 Te at 2.72 Å
   Br: 1 Ta at 2.43–2.66 Å, 0 to 1 Li at 2.50–2.79 Å
   O: 2 Ta at 1.89–1.93 Å
D) P1, 536.1 Å³ per formula unit, energy above the lowest 9.0 kcal/mol
   Li: 1 O at 2.20 Å, 4 Br at 2.49–2.89 Å, 1 Te at 2.92 Å
   Ta: 1 O at 1.89–1.94 Å, 5 Br at 2.44–2.60 Å
   Te: 2 Te at 2.71–2.73 Å, 0 to 1 Li at 2.92 Å
   Br: 1 Ta at 2.44–2.60 Å, 0 to 1 Li at 2.49–2.89 Å
   O: 2 Ta at 1.89–1.94 Å, 1 Li at 2.20 Å